Relaxed crystal structures (calculated, ±3 kJ/mol per atom)

LiNiSnO4
Space group Imma (No. 74), 28 atoms in the conventional cell
Cell: a = 5.684 Å, b = 6.124 Å, c = 8.693 Å
Li ×4 at 0.0000 0.2500 0.3720
Ni ×4 at 0.7500 0.7500 0.2500
Sn ×4 at 0.5000 0.0000 0.5000
O ×8 at 0.2628 0.2500 0.5045
O ×8 at 0.5000 0.0414 0.7388
Volume 75.6 Å³ per formula unit, formation energy -1152 kJ/mol

Li3Ni2SnO6
Space group C2/m (No. 12), 24 atoms in the conventional cell
Cell: a = 12.864 Å, b = 2.973 Å, c = 5.907 Å, β = 102.84 °
Li ×2 at 0.0000 0.0000 0.0000
Li ×4 at 0.3229 0.0000 0.6748
Ni ×4 at 0.3299 0.0000 0.1542
Sn ×2 at 0.0000 0.0000 0.5000
O ×4 at 0.8379 0.0000 0.3967
O ×4 at 0.1693 0.0000 0.0660
O ×4 at 0.9984 0.5000 0.7395
Volume 110.1 Å³ per formula unit, formation energy -2038 kJ/mol